## Relaxed crystal structures (calculated, machine-learned potential, ±0.05 eV per atom)

MgS
Space group Fm-3m (No. 225), 8 atoms in the conventional cell
Cell: a = 5.170 Å
Mg ×4; neighbours 6 S at 2.59 Å
S ×4; neighbours 6 Mg at 2.59 Å
Volume 34.6 Å³ per formula unit, formation energy −3.49 eV per formula unit
Same arrangement of atoms: RbI, TlBr, ZrN, AgF

---

SmAgZn2
Space group Fm-3m (No. 225), 16 atoms in the conventional cell
Cell: a = 6.705 Å
Sm ×4; neighbours 8 Zn at 2.90 Å, 6 Ag at 3.35 Å, 12 Sm at 4.74 Å
Zn ×8; neighbours 4 Sm at 2.90 Å, 4 Ag at 2.90 Å
Ag ×4; neighbours 8 Zn at 2.90 Å, 6 Sm at 3.35 Å
Volume 75.3 Å³ per formula unit, formation energy −1.13 eV per formula unit
Same arrangement of atoms: Li2PrTl

---

LiRhIn
Space group P6_3/mmc (No. 194), 6 atoms in the conventional cell
Cell: a = 4.258 Å, c = 5.593 Å
Li ×2; neighbours 5 In at 2.46–2.80 Å, 6 Rh at 2.83 Å
In ×2; neighbours 5 Li at 2.46–2.80 Å, 6 Rh at 2.83 Å
Rh ×2; neighbours 2 Rh at 2.80 Å, 6 Li at 2.83 Å, 6 In at 2.83 Å
Volume 43.9 Å³ per formula unit, formation energy −1.15 eV per formula unit
Same arrangement of atoms: MnCoSn, MnNiGe, LiAuAl, LiPtAl

---

KC2N3
Space group P2_1/c (No. 14), 24 atoms in the conventional cell
Cell: a = 3.769 Å, b = 15.959 Å, c = 6.730 Å, β = 99.28 °
K ×4; neighbours 7 N at 2.77–2.97 Å
C ×4; neighbours 2 N at 1.17–1.31 Å
C ×4; neighbours 2 N at 1.17–1.31 Å
N ×4; neighbours 1 C at 1.17 Å, 3 K at 2.83–2.87 Å
N ×4; neighbours 1 C at 1.17 Å, 2 K at 2.77–2.80 Å
N ×4; neighbours 2 C at 1.31 Å, 2 K at 2.96 Å
Volume 99.9 Å³ per formula unit, formation energy −0.35 eV per formula unit

---

BaV8O16
Space group P1 (No. 1), 25 atoms in the conventional cell
Cell: a = 5.945 Å, b = 7.079 Å, c = 7.123 Å, α = 88.38 °, β = 77.84 °, γ = 77.77 °
Ba ×1; neighbours 12 O at 2.83–3.38 Å
V ×1; neighbours 6 O at 1.81–1.98 Å
V ×1; neighbours 6 O at 1.84–1.97 Å
V ×1; neighbours 6 O at 1.84–2.02 Å
V ×1; neighbours 6 O at 1.77–2.02 Å
V ×1; neighbours 6 O at 1.86–2.05 Å
V ×1; neighbours 6 O at 1.84–2.05 Å
V ×1; neighbours 6 O at 1.94–2.05 Å
V ×1; neighbours 6 O at 1.93–2.05 Å
O ×1; neighbours 3 V at 1.95–1.98 Å, 1 Ba at 2.83 Å
O ×1; neighbours 3 V at 1.95–1.98 Å, 1 Ba at 2.83 Å
O ×1; neighbours 3 V at 1.91–1.97 Å, 1 Ba at 3.20 Å
O ×1; neighbours 3 V at 1.89–1.95 Å
O ×1; neighbours 3 V at 1.86–2.02 Å, 1 Ba at 2.91 Å
O ×1; neighbours 3 V at 1.87–2.02 Å, 1 Ba at 2.93 Å
O ×1; neighbours 3 V at 1.87–1.97 Å, 1 Ba at 3.38 Å
O ×1; neighbours 3 V at 1.84–1.97 Å
O ×1; neighbours 3 V at 1.89–1.96 Å, 1 Ba at 3.26 Å
O ×1; neighbours 3 V at 1.77–1.98 Å
O ×1; neighbours 3 V at 1.84–2.05 Å, 1 Ba at 2.90 Å
O ×1; neighbours 3 V at 1.92–2.01 Å, 1 Ba at 2.91 Å
O ×1; neighbours 3 V at 1.92–1.95 Å, 1 Ba at 3.20 Å
O ×1; neighbours 3 V at 1.89–1.93 Å
O ×1; neighbours 3 V at 1.84–2.04 Å, 1 Ba at 2.92 Å
O ×1; neighbours 3 V at 1.81–2.05 Å, 1 Ba at 2.86 Å
Volume 286.3 Å³ per formula unit, formation energy −65.37 eV per formula unit

---

BaSr2Ca
Space group Fm-3m (No. 225), 16 atoms in the conventional cell
Cell: a = 9.406 Å
Ba ×4; neighbours 8 Sr at 4.07 Å, 6 Ca at 4.70 Å
Sr ×8; neighbours 4 Ca at 4.07 Å, 4 Ba at 4.07 Å, 6 Sr at 4.70 Å
Ca ×4; neighbours 8 Sr at 4.07 Å, 6 Ba at 4.70 Å
Volume 208.0 Å³ per formula unit, formation energy 0.06 eV per formula unit
Same arrangement of atoms: Ti2IrCu, Hf2ReCu, TiCo2Zn, ZrCo2Sn